## Lowest-energy products of mixtures of solids, 0 K (calculated, machine-learned potential)

3 H2S + 2 Rh → 3 H2 + Rh2S3   -1.19 ± 0.6 eV
Li2Se + GeSe2: no products of lower energy found
YbCl3 + ThCl4: no products of lower energy found
DyI3 + PtI4: no products of lower energy found


15 MnO2 + 12 Nb = Mn + 8 MnO + 2 Mn3Nb6O11   -1060 ± 18 kcal/mol
UCl6 + ThCl4: no products of lower energy found
PdTe2 + ZrTe2: no products of lower energy found
Cs2Se + 2 Li = 2 Cs + Li2Se   -11 ± 4 kcal/mol
Er2Te3 + 2 Gd = Er + ErTe + 2 GdTe   -24 ± 6 kcal/mol
GeI2 + PbI2: no products of lower energy found
B2O3 + Mo: no products of lower energy found
PdSe + Ir: no products of lower energy found


CsI + Li: no products of lower energy found
GeS2 + Ac2S3: no products of lower energy found
5 Au2O3 + 12 EuO → 4 Au + 3 Eu4Au2O9   -764 ± 18 kcal/mol
3 SnCl2 + 4 In → 3 Sn + 2 In2Cl3   -22 ± 6 kcal/mol
SnS + La2S3: no products of lower energy found
3 Tl2Te + 2 Gd → 6 Tl + Gd2Te3   -137 ± 10 kcal/mol
ZrS2 + BeS: no products of lower energy found
PtTe2 + 2 Eu → Pt + 2 EuTe   -157 ± 4 kcal/mol


CsF + Sn: no products of lower energy found

HoBr3 + PbBr2: no products of lower energy found

2 EuCl3 + Cr -> CrCl2 + 2 EuCl2
Formation energies (kcal/mol): EuCl3 -221.9; Cr 0.0; CrCl2 -96.5; EuCl2 -197.3.
ΔE = 1×(-96.5) + 2×(-197.3) − 2×(-221.9) − 1×(0.0) ≈ -47 ± 4 kcal/mol

RhCl3 + Dy -> Rh + DyCl3
Formation energies (kcal/mol): RhCl3 -74; Dy 0; Rh 0; DyCl3 -242.
ΔE = 1×(0) + 1×(-242) − 1×(-74) − 1×(0) = -168 ± 2 kcal/mol

Ce2O3 + Ac2O3: no products of lower energy found

SnS + Pt -> SnPtS
Formation energies (kcal/mol): SnS -24; Pt 0; SnPtS -44.
ΔE = 1×(-44) − 1×(-24) − 1×(0) = -20 ± 2 kcal/mol


AuCl3 + IrCl3: no products of lower energy found

La2Se3 + ZnSe: no products of lower energy found

3 RuO2 + 4 Tm = 3 Ru + 2 Tm2O3
Formation energies (eV): RuO2 -3.217; Tm 0.000; Ru 0.000; Tm2O3 -19.699.
ΔE = 3×(0.000) + 2×(-19.699) − 3×(-3.217) − 4×(0.000) ≈ -29.75 ± 0.3 eV

2 Bi2S3 + 3 Tc = 4 Bi + 3 TcS2
Formation energies (eV): Bi2S3 -1.4907; Tc 0.0000; Bi 0.0000; TcS2 -2.0685.
ΔE = 4×(0.0000) + 3×(-2.0685) − 2×(-1.4907) − 3×(0.0000) ≈ -3.22 ± 0.4 eV

SbF5 + TbF3: no products of lower energy found

ErI3 + AsI3: no products of lower energy found

CrTe3 + 2 Al = Cr + Al2Te3
Formation energies (eV): CrTe3 -0.92; Al 0.00; Cr 0.00; Al2Te3 -2.83.
ΔE = 1×(0.00) + 1×(-2.83) − 1×(-0.92) − 2×(0.00) = -1.91 ± 0.2 eV

K2S + MgS: no products of lower energy found

FeI2 + TcI4: no products of lower energy found

MgCl2 + LuCl3: no products of lower energy found


2 PaCl5 + W -> 2 PaCl4 + WCl2
Formation energies (eV): PaCl5 -12.32; W 0.00; PaCl4 -11.10; WCl2 -2.53.
ΔE = 2×(-11.10) + 1×(-2.53) − 2×(-12.32) − 1×(0.00) = -0.09 ± 0.3 eV

LuCl3 + SiCl4: no products of lower energy found

ThF4 + TcF4: no products of lower energy found

LiBr + PdBr2: no products of lower energy found

Tc2O7 + PtO2: no products of lower energy found

TbI3 + Mn: no products of lower energy found

LaCl3 + AsCl3: no products of lower energy found

Y2Te3 + Mo: no products of lower energy found

PbO + Ac2O3: no products of lower energy found

RuCl3 + TlCl3: no products of lower energy found